Mixtures of solids and their lowest-energy products at 0 K (calculated)

ZnTe + TiTe2: no products of lower energy found
SbCl5 + SrCl2: no products of lower energy found
Li3N + PmN: no products of lower energy found
6 HI + 2 PtI2 = 3 H2 + I2 + 2 PtI4   -13 ± 20 kcal/mol

---

NaBr + LiBr: no products of lower energy found
PdTe + Y2Te3: no products of lower energy found
Dy2O3 + W: no products of lower energy found
NbF5 + MnF4: no products of lower energy found